Relaxed crystal structure (computed, ±1.2 kcal/mol per atom)

### Cu10Sb3
Space group P6_3/m (No. 176), 26 atoms in the conventional cell
Cell: a = 9.925 Å, c = 4.304 Å
Cu ×2 at 0.6667 0.3333 0.2500; neighbours 9 Cu at 2.61–2.76 Å, 3 Sb at 2.71 Å
Cu ×6 at 0.1686 0.0487 0.7500; neighbours 8 Cu at 2.58–2.94 Å, 4 Sb at 2.76–2.79 Å
Cu ×6 at 0.4162 0.9772 0.7500; neighbours 8 Cu at 2.62–2.88 Å, 4 Sb at 2.68–2.78 Å
Cu ×6 at 0.5000 0.2893 0.7500; neighbours 9 Cu at 2.57–2.94 Å, 3 Sb at 2.70–2.85 Å
Sb ×6 at 0.1058 0.7421 0.7500; neighbours 12 Cu at 2.68–2.85 Å
Volume 183.6 Å³ per formula unit, formation energy -8 kcal/mol